Polymorphs of Na5P3O10 (calculated, from a machine-learned potential, ±3 kcal/mol)

A) C2/c, 229.5 Å³ per formula unit, relative energy 0.0 kcal/mol
   Na: 6 O at 2.27–2.76 Å
   P: 4 O at 1.49–1.68 Å
   O: 1 to 2 P at 1.49–1.68 Å, 2 to 4 Na at 2.27–2.76 Å
B) C2/c, 233.7 Å³ per formula unit, relative energy 2.7 kcal/mol
   Na: 5 to 6 O at 2.28–2.99 Å
   P: 4 O at 1.49–1.65 Å
   O: 1 to 2 P at 1.49–1.65 Å, 1 to 5 Na at 2.28–2.99 Å

* * *

Crystal structures (±0.05 eV/atom)

Na3PO4
Space group P-42_1c (No. 114), 64 atoms in the conventional cell
Cell: a = 10.766 Å, c = 6.703 Å
Na ×8 at 0.7403 0.2838 0.5412; neighbours 7 O at 2.39–2.62 Å
Na ×2 at 0.0000 0.0000 0.0000; neighbours 4 O at 2.26 Å
Na ×2 at 0.0000 0.0000 0.5000; neighbours 4 O at 2.21 Å
Na ×4 at 0.0000 0.5000 0.0519; neighbours 6 O at 2.40–2.48 Å
Na ×8 at 0.2571 0.9647 0.6910; neighbours 6 O at 2.28–2.73 Å
P ×8 at 0.4853 0.2360 0.7290; neighbours 4 O at 1.53–1.55 Å
O ×8 at 0.3757 0.1036 0.2019; neighbours 1 P at 1.55 Å, 5 Na at 2.28–2.60 Å
O ×8 at 0.6057 0.1912 0.8314; neighbours 1 P at 1.54 Å, 5 Na at 2.43–2.62 Å
O ×8 at 0.1668 0.0812 0.3604; neighbours 1 P at 1.54 Å, 4 Na at 2.21–2.73 Å
O ×8 at 0.2085 0.9855 0.0238; neighbours 1 P at 1.53 Å, 4 Na at 2.26–2.54 Å
Volume 97.1 Å³ per formula unit, formation energy -2.484 eV/atom

HfOsSi
Space group P-62m (No. 189), 9 atoms in the conventional cell
Cell: a = 6.589 Å, c = 3.703 Å
Hf ×3 at 0.0000 0.4154 0.0000; neighbours 5 Si at 2.71–2.74 Å, 6 Os at 2.90–3.02 Å, 6 Hf at 3.43–3.70 Å
Si ×2 at 0.3333 0.6667 0.5000; neighbours 3 Os at 2.53 Å, 6 Hf at 2.71 Å
Si ×1 at 0.0000 0.0000 0.0000; neighbours 6 Os at 2.46 Å, 3 Hf at 2.74 Å
Os ×3 at 0.0000 0.7536 0.5000; neighbours 4 Si at 2.46–2.53 Å, 2 Os at 2.81 Å, 6 Hf at 2.90–3.02 Å
Volume 46.4 Å³ per formula unit, formation energy -0.862 eV/atom

Na6Mg4Ga4SiS11O48
Space group P1 (No. 1), 222 atoms in the conventional cell
Cell: a = 8.497 Å, b = 14.678 Å, c = 21.643 Å, α = 90.03 °, β = 90.16 °, γ = 90.03 °
Na: neighbours 6 to 8 O at 2.22–2.98 Å
Mg: neighbours 6 O at 1.91–2.20 Å
Ga: neighbours 6 O at 1.79–2.13 Å
Si: neighbours 4 O at 1.59–1.64 Å
S: neighbours 4 O at 1.44–1.51 Å
O: neighbours 0 to 1 S at 1.44–1.51 Å, 0 to 1 Ga at 1.79–2.13 Å, 0 to 1 Mg at 1.91–2.20 Å, 0 to 1 Si at 1.59–1.64 Å, 0 to 3 Na at 2.22–2.98 Å
Volume 899.8 Å³ per formula unit, formation energy -2.066 eV/atom

Cs2Ni3S4
Space group Fmmm (No. 69), 36 atoms in the conventional cell
Cell: a = 5.920 Å, b = 10.011 Å, c = 14.342 Å
Cs ×8 at 0.0000 0.5000 0.8340; neighbours 8 S at 3.46–3.75 Å
Ni ×4 at 0.0000 0.0000 0.0000; neighbours 4 S at 2.21 Å
Ni ×8 at 0.2500 0.2500 0.5000; neighbours 4 S at 2.22 Å
S ×16 at 0.5000 0.8320 0.5999; neighbours 3 Ni at 2.21 Å, 4 Cs at 3.46–3.75 Å
Volume 212.5 Å³ per formula unit, formation energy -0.924 eV/atom

* * *

Crystal structures (±0.03 eV per atom)

### Na3Zn3ZrPS5O24
Space group P1 (No. 1), 111 atoms in the conventional cell
Cell: a = 8.676 Å, b = 8.683 Å, c = 21.946 Å, α = 90.09 °, β = 90.14 °, γ = 119.86 °
Na: neighbours 6 to 8 O at 2.26–3.03 Å
Zr: neighbours 6 O at 1.94–2.15 Å
Zn: neighbours 5 to 6 O at 1.91–2.24 Å
P: neighbours 4 O at 1.50–1.58 Å
S: neighbours 4 O at 1.44–1.51 Å
O: neighbours 0 to 1 S at 1.44–1.51 Å, 0 to 1 Zn at 1.91–2.24 Å, 0 to 2 Na at 2.26–3.03 Å, 0 to 1 P at 1.50–1.58 Å, 0 to 1 Zr at 1.94–2.15 Å
Volume 478.0 Å³ per formula unit, formation energy -75.82 eV per formula unit

### Na6Zn3ZrP4S2O24
Space group P1 (No. 1), 120 atoms in the conventional cell
Cell: a = 8.849 Å, b = 8.862 Å, c = 21.728 Å, α = 90.98 °, β = 90.14 °, γ = 119.67 °
Na: neighbours 6 to 8 O at 2.25–3.05 Å
Zr: neighbours 6 O at 1.99–2.19 Å
Zn: neighbours 5 to 6 O at 1.93–2.34 Å
P: neighbours 4 O at 1.49–1.59 Å
S: neighbours 4 O at 1.44–1.50 Å
O: neighbours 0 to 1 S at 1.44–1.50 Å, 0 to 1 Zn at 1.93–2.34 Å, 0 to 3 Na at 2.25–3.05 Å, 0 to 1 P at 1.49–1.59 Å, 0 to 1 Zr at 1.99–2.19 Å
Volume 493.4 Å³ per formula unit, formation energy -95.01 eV per formula unit

### NaZr4P5SO24
Space group P1 (No. 1), 105 atoms in the conventional cell
Cell: a = 8.824 Å, b = 8.827 Å, c = 22.695 Å, α = 89.93 °, β = 89.96 °, γ = 60.10 °
Na: neighbours 6 O at 2.42–2.68 Å
Zr: neighbours 6 O at 1.98–2.22 Å
P: neighbours 4 O at 1.50–1.55 Å
S: neighbours 4 O at 1.46 Å
O: neighbours 0 to 1 P at 1.50–1.55 Å, 1 Zr at 1.98–2.22 Å, 0 to 1 S at 1.46 Å, 0 to 1 Na at 2.42–2.68 Å
Volume 510.8 Å³ per formula unit, formation energy -102.15 eV per formula unit

### Na3SbP2O8
Space group P2_1/c (No. 14), 112 atoms in the conventional cell
Cell: a = 19.898 Å, b = 5.296 Å, c = 13.726 Å, β = 110.04 °
Na ×4 at 0.0341 0.2697 0.1877; neighbours 7 O at 2.26–2.87 Å
Na ×4 at 0.1339 0.7611 0.2968; neighbours 6 O at 2.28–2.54 Å
Na ×4 at 0.1997 0.3054 0.4439; neighbours 7 O at 2.27–2.83 Å
Na ×4 at 0.3024 0.7553 0.2483; neighbours 7 O at 2.23–2.80 Å
Na ×4 at 0.3639 0.2487 0.1604; neighbours 6 O at 2.29–2.59 Å
Na ×4 at 0.4665 0.7594 0.1558; neighbours 7 O at 2.26–2.80 Å
Sb ×4 at 0.1265 0.6809 0.0381; neighbours 4 O at 2.05–2.23 Å
Sb ×4 at 0.3757 0.3044 0.4129; neighbours 4 O at 2.06–2.29 Å
P ×4 at 0.0439 0.2801 0.4206; neighbours 4 O at 1.50–1.61 Å
P ×4 at 0.2098 0.2360 0.2126; neighbours 4 O at 1.51–1.58 Å
P ×4 at 0.2913 0.7168 0.0031; neighbours 4 O at 1.52–1.58 Å
P ×4 at 0.4582 0.7765 0.3796; neighbours 4 O at 1.50–1.60 Å
O ×4 at 0.0860 0.5247 0.4162; neighbours 1 P at 1.56 Å, 1 Sb at 2.23 Å, 3 Na at 2.45–2.66 Å
O ×4 at 0.0946 0.0512 0.4106; neighbours 1 P at 1.61 Å, 1 Sb at 2.05 Å, 3 Na at 2.40–2.87 Å
O ×4 at 0.0213 0.7680 0.1771; neighbours 1 P at 1.52 Å, 4 Na at 2.28–2.67 Å
O ×4 at 0.0339 0.2540 0.0233; neighbours 1 P at 1.50 Å, 1 Na at 2.26 Å
O ×4 at 0.2098 0.7323 0.4878; neighbours 1 P at 1.58 Å, 1 Sb at 2.05 Å, 2 Na at 2.33–2.54 Å
O ×4 at 0.1634 0.3569 0.2665; neighbours 1 P at 1.51 Å, 3 Na at 2.30–2.47 Å
O ×4 at 0.1973 0.9529 0.1997; neighbours 1 P at 1.52 Å, 2 Na at 2.23–2.36 Å
O ×4 at 0.1996 0.3650 0.1071; neighbours 1 P at 1.55 Å, 1 Sb at 2.21 Å, 1 Na at 2.42 Å
O ×4 at 0.3004 0.0663 0.4913; neighbours 1 P at 1.53 Å, 2 Na at 2.27–2.44 Å
O ×4 at 0.3024 0.6365 0.4132; neighbours 1 P at 1.54 Å, 1 Sb at 2.29 Å, 2 Na at 2.35–2.83 Å
O ×4 at 0.2925 0.2769 0.2736; neighbours 1 P at 1.58 Å, 1 Sb at 2.06 Å, 3 Na at 2.44–2.80 Å
O ×4 at 0.3387 0.8166 0.1075; neighbours 1 P at 1.52 Å, 3 Na at 2.30–2.42 Å
O ×4 at 0.4095 0.0088 0.3308; neighbours 1 P at 1.57 Å, 1 Sb at 2.17 Å, 3 Na at 2.44–2.75 Å
O ×4 at 0.4132 0.5379 0.3216; neighbours 1 P at 1.60 Å, 1 Sb at 2.07 Å, 3 Na at 2.38–2.74 Å
O ×4 at 0.4703 0.7503 0.4931; neighbours 1 P at 1.50 Å, 1 Na at 2.26 Å
O ×4 at 0.4769 0.2873 0.1545; neighbours 1 P at 1.52 Å, 4 Na at 2.29–2.80 Å
Volume 169.9 Å³ per formula unit, formation energy -33.05 eV per formula unit

### NaSb3P2O10
Space group Pca2_1 (No. 29), 128 atoms in the conventional cell
Cell: a = 13.870 Å, b = 6.649 Å, c = 20.800 Å
Na ×4 at 0.3851 0.1882 0.5628; neighbours 7 O at 2.31–2.65 Å
Na ×4 at 0.8717 0.7041 0.3648; neighbours 7 O at 2.34–2.65 Å
Sb ×4 at 0.1414 0.4631 0.2101; neighbours 4 O at 1.94–2.25 Å
Sb ×4 at 0.7687 0.2926 0.5055; neighbours 5 O at 2.00–2.29 Å
Sb ×4 at 0.6077 0.9910 0.7167; neighbours 4 O at 1.94–2.26 Å
Sb ×4 at 0.9882 0.6417 0.0855; neighbours 4 O at 1.97–2.26 Å
Sb ×4 at 0.4889 0.7846 0.4235; neighbours 5 O at 2.01–2.29 Å
Sb ×4 at 0.2415 0.8387 0.3440; neighbours 4 O at 1.97–2.27 Å
P ×4 at 0.5352 0.3016 0.4632; neighbours 4 O at 1.53–1.54 Å
P ×4 at 0.1086 0.9647 0.1905; neighbours 4 O at 1.52–1.56 Å
P ×4 at 0.1405 0.5149 0.7364; neighbours 4 O at 1.53–1.56 Å
P ×4 at 0.2792 0.1922 0.9653; neighbours 4 O at 1.53–1.55 Å
O ×4 at 0.3104 0.5604 0.3009; neighbours 1 P at 1.53 Å, 1 Sb at 2.27 Å, 1 Na at 2.36 Å
O ×4 at 0.9441 0.0784 0.6271; neighbours 1 P at 1.53 Å, 1 Sb at 2.26 Å, 1 Na at 2.37 Å
O ×4 at 0.2271 0.1238 0.3950; neighbours 1 P at 1.53 Å, 1 Sb at 2.18 Å, 1 Na at 2.39 Å
O ×4 at 0.2197 0.4661 0.6857; neighbours 1 P at 1.56 Å, 1 Sb at 1.99 Å
O ×4 at 0.6755 0.2438 0.9181; neighbours 3 Sb at 2.00–2.29 Å
O ×4 at 0.9246 0.6694 0.2437; neighbours 1 P at 1.53 Å, 1 Sb at 2.26 Å, 1 Na at 2.63 Å
O ×4 at 0.2582 0.0292 0.5118; neighbours 1 P at 1.54 Å, 1 Sb at 2.15 Å, 1 Na at 2.31 Å
O ×4 at 0.6002 0.5024 0.1214; neighbours 2 Sb at 1.94–1.97 Å, 1 Na at 2.40 Å
O ×4 at 0.4687 0.9995 0.7436; neighbours 1 P at 1.56 Å, 1 Sb at 2.01 Å
O ×4 at 0.8321 0.8429 0.6822; neighbours 1 P at 1.53 Å, 1 Sb at 2.15 Å, 1 Na at 2.60 Å
O ×4 at 0.4973 0.4639 0.4169; neighbours 1 P at 1.54 Å, 1 Sb at 2.14 Å, 1 Na at 2.34 Å
O ×4 at 0.4201 0.6912 0.2122; neighbours 1 P at 1.53 Å, 1 Sb at 2.15 Å
O ×4 at 0.6499 0.0125 0.8055; neighbours 2 Sb at 1.94–1.97 Å, 1 Na at 2.41 Å
O ×4 at 0.5670 0.2652 0.0111; neighbours 3 Sb at 1.99–2.29 Å
O ×4 at 0.0263 0.6337 0.5338; neighbours 1 P at 1.54 Å, 1 Sb at 2.13 Å, 1 Na at 2.37 Å
O ×4 at 0.3243 0.7940 0.7100; neighbours 1 P at 1.52 Å, 1 Sb at 2.25 Å
O ×4 at 0.7166 0.6211 0.9747; neighbours 1 P at 1.53 Å, 1 Sb at 2.29 Å, 2 Na at 2.64 Å
O ×4 at 0.6426 0.2629 0.4484; neighbours 1 P at 1.54 Å, 1 Sb at 2.12 Å
O ×4 at 0.1142 0.2388 0.4816; neighbours 1 P at 1.55 Å, 1 Sb at 2.12 Å
O ×4 at 0.0256 0.1133 0.9529; neighbours 1 P at 1.53 Å, 1 Sb at 2.28 Å, 2 Na at 2.62–2.65 Å
Volume 239.8 Å³ per formula unit, formation energy -33.20 eV per formula unit

### NaScP2O7
Space group P2_1/c (No. 14), 44 atoms in the conventional cell
Cell: a = 8.805 Å, b = 5.265 Å, c = 13.348 Å, β = 115.76 °
Na ×4 at 0.5489 0.7289 0.6912; neighbours 9 O at 2.45–2.98 Å
Sc ×4 at 0.7388 0.7617 0.9718; neighbours 6 O at 2.01–2.13 Å
P ×4 at 0.3176 0.7221 0.8834; neighbours 4 O at 1.50–1.60 Å
P ×4 at 0.1691 0.7542 0.1477; neighbours 4 O at 1.49–1.60 Å
O ×4 at 0.7443 0.9923 0.8448; neighbours 1 P at 1.52 Å, 1 Sc at 2.10 Å, 2 Na at 2.45–2.72 Å
O ×4 at 0.7235 0.4610 0.8635; neighbours 1 P at 1.52 Å, 1 Sc at 2.11 Å, 2 Na at 2.50–2.56 Å
O ×4 at 0.9897 0.7435 0.0623; neighbours 1 P at 1.49 Å, 1 Sc at 2.01 Å
O ×4 at 0.4748 0.7787 0.8671; neighbours 1 P at 1.52 Å, 1 Sc at 2.13 Å, 3 Na at 2.48–2.98 Å
O ×4 at 0.1635 0.7184 0.2653; neighbours 2 P at 1.60 Å
O ×4 at 0.2950 0.8983 0.9641; neighbours 1 P at 1.50 Å, 1 Sc at 2.06 Å, 1 Na at 2.96 Å
O ×4 at 0.3113 0.4440 0.9111; neighbours 1 P at 1.52 Å, 1 Sc at 2.10 Å, 1 Na at 2.48 Å
Volume 139.3 Å³ per formula unit, formation energy -32.74 eV per formula unit

* * *

NaMgRS3O12, R = Al, Ga and In, space group R3c (No. 161) (±0.03 eV/atom)

{"compound": "NaMgAlS3O12", "a (Å)": "8.357", "c (Å)": "21.397", "energy of formation (eV/atom)": "-2.174"}
{"compound": "NaMgGaS3O12", "a (Å)": "8.438", "c (Å)": "21.527", "energy of formation (eV/atom)": "-1.995"}
{"compound": "NaMgInS3O12", "a (Å)": "8.633", "c (Å)": "22.103", "energy of formation (eV/atom)": "-1.973"}

* * *

Reaction energies between solids at 0 K

Na2S + MgCl2 = 2 NaCl + MgS
Formation energies (kcal/mol): Na2S −88.8; MgCl2 −153.8; NaCl −98.7; MgS −80.5.
ΔE = 2×(−98.7) + 1×(−80.5) − 1×(−88.8) − 1×(−153.8) ≈ −35 ± 3 kcal/mol

2 Ga2Se3 + 3 HfBr4 = 4 GaBr3 + 3 HfSe2
Formation energies (kcal/mol): Ga2Se3 −85.6; HfBr4 −169.4; GaBr3 −89.2; HfSe2 −106.2.
ΔE = 4×(−89.2) + 3×(−106.2) − 2×(−85.6) − 3×(−169.4) ≈ 4 ± 17 kcal/mol

KBr + CsI = KI + CsBr
Formation energies (kcal/mol): KBr −92.48; CsI −83.22; KI −78.57; CsBr −95.62.
ΔE = 1×(−78.57) + 1×(−95.62) − 1×(−92.48) − 1×(−83.22) ≈ 2 ± 0.7 kcal/mol

3 BaF2 + 2 ScCl3 = 3 BaCl2 + 2 ScF3
Formation energies (kcal/mol): BaF2 −290.13; ScCl3 −227.29; BaCl2 −206.76; ScF3 −395.00.
ΔE = 3×(−206.76) + 2×(−395.00) − 3×(−290.13) − 2×(−227.29) ≈ −85 ± 3 kcal/mol

2 Gd2O3 + 3 ZrTe2 = 2 Gd2Te3 + 3 ZrO2
Formation energies (kcal/mol): Gd2O3 −440; ZrTe2 −71; Gd2Te3 −189; ZrO2 −263.
ΔE = 2×(−189) + 3×(−263) − 2×(−440) − 3×(−71) = −74 ± 13 kcal/mol

2 BaBr2 + ZrO2 = 2 BaO + ZrBr4
Formation energies (kcal/mol): BaBr2 −178.6; ZrO2 −262.9; BaO −132.1; ZrBr4 −166.6.
ΔE = 2×(−132.1) + 1×(−166.6) − 2×(−178.6) − 1×(−262.9) ≈ 189 ± 3 kcal/mol

2 LiBr + ZnI2 = 2 LiI + ZnBr2
Formation energies (kcal/mol): LiBr −82.4; ZnI2 −51.9; LiI −65.0; ZnBr2 −76.6.
ΔE = 2×(−65.0) + 1×(−76.6) − 2×(−82.4) − 1×(−51.9) ≈ 10 ± 1.2 kcal/mol

Li2S + CdI2 = 2 LiI + CdS
Formation energies (kcal/mol): Li2S −107; CdI2 −49; LiI −65; CdS −37.
ΔE = 2×(−65) + 1×(−37) − 1×(−107) − 1×(−49) = −11 ± 3 kcal/mol